## Relaxed crystal structures (computed, machine-learned potential, ±1.2 kcal/mol per atom)

### Li9Co5Mn2O16
Space group C2/m (No. 12), 64 atoms in the conventional cell
Cell: a = 9.479 Å, b = 2.809 Å, c = 19.522 Å, β = 100.21 °
Li ×4 at 0.2452 0.5000 0.1894
Li ×4 at 0.2477 0.0000 0.3133
Li ×4 at 0.2489 0.5000 0.4379
Li ×4 at 0.7568 0.0000 0.9439
Li ×2 at 0.0000 0.5000 0.0000
Mn ×4 at 0.9927 0.0000 0.1224
Co ×4 at 0.9983 0.5000 0.2519
Co ×4 at 0.9985 0.0000 0.3759
Co ×2 at 0.5000 0.0000 0.5000
O ×4 at 0.8868 0.5000 0.1601
O ×4 at 0.3890 0.5000 0.2839
O ×4 at 0.3893 0.0000 0.4079
O ×4 at 0.8899 0.0000 0.5320
O ×4 at 0.8907 0.5000 0.6561
O ×4 at 0.8908 0.0000 0.7798
O ×4 at 0.8895 0.5000 0.9007
O ×4 at 0.8780 0.0000 0.0402
Volume 255.8 Å³ per formula unit, formation energy -1413 kcal/mol

### Na4MoS3O14
Space group P2_12_12_1 (No. 19), 88 atoms in the conventional cell
Cell: a = 8.441 Å, b = 9.243 Å, c = 15.022 Å
Na ×4 at 0.3036 0.2572 0.3164
Na ×4 at 0.6979 0.0803 0.3393
Na ×4 at 0.9302 0.4630 0.2872
Na ×4 at 0.3275 0.9852 0.9678
Mo ×4 at 0.2250 0.3919 0.9273
S ×4 at 0.9229 0.7973 0.3810
S ×4 at 0.8740 0.6241 0.7036
S ×4 at 0.9729 0.8573 0.0145
O ×4 at 0.9939 0.2945 0.5718
O ×4 at 0.2043 0.2759 0.0512
O ×4 at 0.8923 0.7573 0.0743
O ×4 at 0.9237 0.2604 0.0757
O ×4 at 0.2023 0.5291 0.3329
O ×4 at 0.5534 0.0189 0.0558
O ×4 at 0.3884 0.7787 0.3782
O ×4 at 0.1441 0.4819 0.5074
O ×4 at 0.0697 0.4497 0.1449
O ×4 at 0.9645 0.0917 0.7694
O ×4 at 0.6106 0.5777 0.9431
O ×4 at 0.2848 0.7978 0.2290
O ×4 at 0.7880 0.4946 0.6762
O ×4 at 0.6091 0.2940 0.8044
Volume 293.0 Å³ per formula unit, formation energy -992 kcal/mol

### Sc2RhPt
Space group Cmmm (No. 65), 8 atoms in the conventional cell
Cell: a = 6.337 Å, b = 6.568 Å, c = 3.246 Å
Sc ×4 at 0.2500 0.7500 0.0000
Pt ×2 at 0.5000 0.0000 0.5000
Rh ×2 at 0.0000 0.0000 0.5000
Volume 67.5 Å³ per formula unit, formation energy -103 kcal/mol